## X5Si3 (I4/mcm), X = La, Ce, Pr, Nd and Eu (calculated, machine-learned potential, ±0.05 eV per atom)

| compound | a (Å) | c (Å) | volume per formula unit (Å³) | X–Si distance (Å) | formation energy (eV per formula unit) |
| --- | --- | --- | --- | --- | --- |
| La5Si3 | 7.963 | 13.965 | 221.4 | 3.12 | -5.08 |
| Ce5Si3 | 7.785 | 13.329 | 202.0 | 3.03 | -5.35 |
| Pr5Si3 | 7.787 | 13.615 | 206.4 | 3.05 | -5.44 |
| Nd5Si3 | 7.716 | 13.695 | 203.9 | 3.04 | -5.52 |
| Eu5Si3 | 7.885 | 15.077 | 234.3 | 3.19 | -4.00 |